Crystal structures of MoP2 (computed, from a machine-learned potential, ±0.5 kcal/mol)

1) Cmc2_1, 43.5 Å³ per formula unit, relative energy 0.0 kcal/mol
   Mo: 7 P at 2.47–2.49 Å, 4 Mo at 3.14–3.24 Å
   P: 1 P at 2.15 Å, 4 Mo at 2.47 Å
   P: 1 P at 2.15 Å, 3 Mo at 2.49 Å
2) P-6m2, 98.2 Å³ per formula unit, relative energy 49.3 kcal/mol
   Mo: 6 P at 2.49 Å, 6 Mo at 2.95 Å
   P: 3 Mo at 2.49 Å

---

Crystal structures of MoP4O13 (±3 kcal/mol)

a) P-1, 230.0 Å³ per formula unit, relative energy 0.0 kcal/mol; a = 5.058 Å, b = 7.782 Å, c = 12.024 Å, α = 82.6 °, β = 79.4 °, γ = 84.5 °
   Mo: 6 O at 1.87–1.92 Å
   P: 4 O at 1.44–1.62 Å
   O: 1 to 2 P at 1.44–1.62 Å, 0 to 1 Mo at 1.87–1.92 Å
b) P2_12_12_1, 227.6 Å³ per formula unit, relative energy 1.9 kcal/mol; a = 6.997 Å, b = 8.081 Å, c = 16.099 Å
   Mo: 6 O at 1.83–1.92 Å
   P: 4 O at 1.44–1.59 Å
   O: 1 to 2 P at 1.44–1.59 Å, 0 to 1 Mo at 1.83–1.92 Å

---

Crystal structures of MoP5O15 (±7 meV/atom)

a) P2_1/m, 299.3 Å³ per formula unit, energy above the lowest 29 meV/atom; a = 5.189 Å, b = 13.631 Å, c = 8.731 Å, β = 104.2 °
   Mo: 6 O at 1.95–2.05 Å
   P: 4 O at 1.44–1.64 Å
   O: 1 to 2 P at 1.44–1.64 Å, 0 to 1 Mo at 1.95–2.05 Å

b) P2_1/m, 289.0 Å³ per formula unit, energy above the lowest 0 meV/atom; a = 5.183 Å, b = 13.744 Å, c = 8.332 Å, β = 103.1 °
   Mo: 6 O at 1.83–2.02 Å
   P: 4 O at 1.44–1.68 Å
   O: 1 to 2 P at 1.44–1.68 Å, 0 to 1 Mo at 1.83–2.02 Å

---

Crystal structures of MoPO7 (±6 kJ/mol)

A) P2_1/m, 127.4 Å³ per formula unit, energy above the lowest 0.0 kJ/mol
   Mo: 6 O at 1.67–2.51 Å
   P: 4 O at 1.49–1.71 Å
   O: 0 to 1 P at 1.49–1.71 Å, 0 to 1 Mo at 1.67–2.51 Å, 0 to 1 O at 1.32 Å

B) P-1, 143.1 Å³ per formula unit, energy above the lowest 2.8 kJ/mol
   Mo: 6 O at 1.68–2.50 Å
   P: 4 O at 1.49–1.71 Å
   O: 0 to 1 Mo at 1.68–2.50 Å, 0 to 1 P at 1.49–1.71 Å, 0 to 1 O at 1.32 Å

---

Crystal structures of MoPt (±0.3 kcal/mol)

a) Pmma, 29.8 Å³ per formula unit, relative energy 0.0 kcal/mol
   Mo: 4 Mo at 2.72–2.75 Å, 8 Pt at 2.75–2.81 Å
   Pt: 4 Pt at 2.72–2.75 Å, 8 Mo at 2.75–2.81 Å

b) Amm2, 30.0 Å³ per formula unit, relative energy 5.5 kcal/mol
   Mo: 4 Mo at 2.73–2.83 Å, 8 Pt at 2.75–2.80 Å
   Mo: 4 Mo at 2.74 Å, 8 Pt at 2.76–2.80 Å
   Mo: 6 Mo at 2.73–2.88 Å, 6 Pt at 2.73–2.80 Å
   Pt: 4 Pt at 2.75 Å, 8 Mo at 2.76–2.80 Å
   Pt: 6 Mo at 2.73–2.79 Å, 6 Pt at 2.75–2.81 Å
   Pt: 8 Mo at 2.75–2.80 Å, 4 Pt at 2.77 Å

c) P-6m2, 30.0 Å³ per formula unit, relative energy 8.6 kcal/mol
   Mo: 6 Pt at 2.76 Å, 6 Mo at 2.78 Å
   Pt: 6 Mo at 2.76 Å, 6 Pt at 2.78 Å

---

Crystal structures of MoPt3 (±7 meV/atom)

A) Pmm2, 59.8 Å³ per formula unit, relative energy 0 meV/atom
   Mo: 10 Pt at 2.71–2.79 Å, 2 Mo at 2.75 Å
   Pt: 8 Pt at 2.72–2.81 Å, 4 Mo at 2.78 Å
   Pt: 8 Pt at 2.72–2.79 Å, 4 Mo at 2.78 Å
   Pt: 2 Mo at 2.71 Å, 10 Pt at 2.75–2.81 Å

B) R-3m, 59.8 Å³ per formula unit, relative energy 14 meV/atom
   Mo: 6 Pt at 2.72 Å, 6 Mo at 2.76 Å
   Pt: 3 Mo at 2.72 Å, 9 Pt at 2.76–2.83 Å
   Pt: 12 Pt at 2.76–2.83 Å

C) Pm-3m, 60.0 Å³ per formula unit, relative energy 57 meV/atom
   Mo: 12 Pt at 2.77 Å
   Pt: 8 Pt at 2.77 Å, 4 Mo at 2.77 Å